# Crystal structures of Li3BH6 (computed, ±6 kJ/mol)

1) P1, 92.8 Å³ per formula unit, relative energy 185.2 kJ/mol
   Li: 3 to 5 H at 1.78–2.41 Å, 1 to 2 B at 2.36–2.57 Å
   B: 2 to 4 H at 1.21–1.27 Å, 3 to 7 Li at 2.36–2.57 Å
   H: 0 to 4 Li at 1.78–2.41 Å, 0 to 1 B at 1.21–1.27 Å

2) P1, 92.9 Å³ per formula unit, relative energy 0.0 kJ/mol
   Li: 5 to 7 H at 1.76–2.39 Å, 1 to 2 B at 2.34–2.58 Å
   B: 4 H at 1.21–1.23 Å, 4 to 5 Li at 2.34–2.58 Å
   H: 0 to 1 B at 1.21–1.23 Å, 2 to 4 Li at 1.76–2.39 Å

3) P1, 92.1 Å³ per formula unit, relative energy 181.4 kJ/mol
   Li: 2 to 7 H at 1.77–2.37 Å, 1 to 2 B at 2.27–2.52 Å
   B: 2 to 4 H at 1.21–1.27 Å, 4 to 7 Li at 2.27–2.52 Å
   H: 0 to 1 B at 1.21–1.27 Å, 1 to 4 Li at 1.77–2.37 Å

---

# Relaxed crystal structures (±0.05 eV/atom)

### B2NH8
Space group Pnma (No. 62), 88 atoms in the conventional cell
Cell: a = 9.170 Å, b = 8.016 Å, c = 8.966 Å
B ×4 at 0.4470 0.2500 0.6304; neighbours 2 H at 1.20 Å, 2 N at 1.57 Å
B ×8 at 0.1970 0.8618 0.5965; neighbours 3 H at 1.20–1.25 Å, 2 B at 1.77–1.79 Å
B ×4 at 0.0328 0.7500 0.5651; neighbours 2 H at 1.20 Å, 2 B at 1.77 Å
H ×8 at 0.3782 0.1475 0.4128; neighbours 1 N at 1.02 Å
H ×4 at 0.5323 0.2500 0.4080; neighbours 1 N at 1.02 Å
H ×4 at 0.2980 0.2500 0.8143; neighbours 1 N at 1.02 Å
H ×8 at 0.2306 0.1462 0.6740; neighbours 1 N at 1.02 Å
H ×8 at 0.2333 0.9101 0.7181; neighbours 1 B at 1.20 Å
H ×8 at 0.2677 0.9160 0.4938; neighbours 1 B at 1.21 Å
H ×4 at 0.9898 0.7500 0.4390; neighbours 1 B at 1.20 Å
H ×4 at 0.9400 0.7500 0.6591; neighbours 1 B at 1.20 Å
H ×8 at 0.0741 0.5732 0.5779; neighbours 1 B at 1.25 Å
H ×8 at 0.5087 0.1242 0.6670; neighbours 1 B at 1.20 Å
N ×4 at 0.4306 0.2500 0.4544; neighbours 3 H at 1.02 Å, 1 B at 1.59 Å
N ×4 at 0.2897 0.2500 0.7008; neighbours 3 H at 1.02 Å, 1 B at 1.57 Å
Volume 82.4 Å³ per formula unit, formation energy -0.215 eV/atom

---

### RhGa3
Space group P6_3/mmc (No. 194), 8 atoms in the conventional cell
Cell: a = 5.238 Å, c = 5.030 Å
Ga ×6 at 0.3395 0.1697 0.7500; neighbours 8 Ga at 2.57–2.95 Å, 4 Rh at 2.62–2.92 Å
Rh ×2 at 0.6667 0.3333 0.2500; neighbours 12 Ga at 2.62–2.92 Å
Volume 59.7 Å³ per formula unit, formation energy -0.259 eV/atom

---

# Relaxed crystal structure (±0.05 eV per atom)

### Na2HB3O6
Space group P2_1/c (No. 14), 96 atoms in the conventional cell
Cell: a = 8.663 Å, b = 11.825 Å, c = 9.425 Å, β = 95.91 °
Na ×4 at 0.4100 0.6564 0.5692; neighbours 6 O at 2.35–2.92 Å
Na ×4 at 0.9110 0.8831 0.5578; neighbours 7 O at 2.23–2.61 Å
Na ×4 at 0.5669 0.8648 0.4341; neighbours 6 O at 2.26–2.72 Å
Na ×4 at 0.0249 0.6482 0.5388; neighbours 7 O at 2.28–3.01 Å
B ×4 at 0.3136 0.9857 0.2929; neighbours 4 O at 1.44–1.50 Å
B ×4 at 0.1449 0.8187 0.3186; neighbours 3 O at 1.36–1.38 Å
B ×4 at 0.2638 0.9062 0.5436; neighbours 4 O at 1.45–1.50 Å
B ×4 at 0.1814 0.9568 0.7806; neighbours 3 O at 1.35–1.39 Å
B ×4 at 0.4517 0.9075 0.7647; neighbours 4 O at 1.47–1.48 Å
B ×4 at 0.7131 0.8327 0.8513; neighbours 3 O at 1.34–1.39 Å
H ×4 at 0.9373 0.7501 0.3152; neighbours 1 O at 1.01 Å
H ×4 at 0.9586 0.9654 0.8181; neighbours 1 O at 0.98 Å
O ×4 at 0.2235 0.0829 0.2283; neighbours 2 B at 1.39–1.48 Å, 1 Na at 2.46 Å
O ×4 at 0.4684 0.9845 0.2493; neighbours 2 B at 1.44–1.47 Å, 2 Na at 2.34–2.40 Å
O ×4 at 0.2313 0.8812 0.2347; neighbours 2 B at 1.36–1.50 Å, 2 Na at 2.35–2.46 Å
O ×4 at 0.3065 0.9920 0.4454; neighbours 2 B at 1.45 Å, 3 Na at 2.26–2.72 Å
O ×4 at 0.0221 0.7585 0.2507; neighbours 1 H at 1.01 Å, 1 B at 1.38 Å, 3 Na at 2.28–3.01 Å
O ×4 at 0.1682 0.8162 0.4638; neighbours 2 B at 1.36–1.50 Å, 3 Na at 2.48–2.92 Å
O ×4 at 0.3952 0.8552 0.6273; neighbours 2 B at 1.45–1.47 Å, 2 Na at 2.42–2.47 Å
O ×4 at 0.1543 0.9621 0.6359; neighbours 2 B at 1.36–1.50 Å, 2 Na at 2.35–2.61 Å
O ×4 at 0.0633 0.9816 0.8644; neighbours 1 H at 0.98 Å, 1 B at 1.39 Å, 2 Na at 2.30–2.33 Å
O ×4 at 0.3199 0.9284 0.8502; neighbours 2 B at 1.35–1.48 Å, 1 Na at 2.35 Å
O ×4 at 0.5532 0.8265 0.8505; neighbours 2 B at 1.39–1.48 Å, 2 Na at 2.39–2.52 Å
O ×4 at 0.8060 0.7567 0.9219; neighbours 1 B at 1.34 Å, 3 Na at 2.23–2.53 Å
Volume 120.1 Å³ per formula unit, formation energy -29.43 eV per formula unit

---

# Crystal structures of FeH2BPO6 (±1.7 kcal/mol)

A) P3_221, 102.7 Å³ per formula unit, relative energy 0.0 kcal/mol
   Fe: 6 O at 2.08–2.16 Å
   B: 4 O at 1.45–1.50 Å
   P: 4 O at 1.51–1.55 Å
   H: 1 O at 0.97 Å
   O: 0 to 1 H at 0.97 Å, 0 to 1 B at 1.45–1.50 Å, 0 to 2 Fe at 2.08–2.16 Å, 0 to 1 P at 1.51–1.55 Å

B) P3_121, 102.7 Å³ per formula unit, relative energy 0.0 kcal/mol
   Fe: 6 O at 2.08–2.16 Å
   B: 4 O at 1.45–1.50 Å
   P: 4 O at 1.51–1.55 Å
   H: 1 O at 0.97 Å
   O: 0 to 1 H at 0.97 Å, 0 to 1 B at 1.45–1.50 Å, 0 to 2 Fe at 2.08–2.16 Å, 0 to 1 P at 1.51–1.55 Å

---

# Crystal structures of MgB2H8 (±7 kJ/mol)

1) I4_1/acd, 86.0 Å³ per formula unit, relative energy 4.3 kJ/mol
   Mg: 8 H at 2.04–2.07 Å, 4 B at 2.44 Å
   B: 4 H at 1.22 Å, 2 Mg at 2.44 Å
   H: 1 B at 1.22 Å, 1 Mg at 2.04 Å
   H: 1 B at 1.22 Å, 1 Mg at 2.07 Å
2) Ia-3d, 158.8 Å³ per formula unit, relative energy 0.0 kJ/mol
   Mg: 8 H at 2.02 Å, 4 B at 2.39 Å
   B: 4 H at 1.22 Å, 2 Mg at 2.39 Å
   H: 1 B at 1.22 Å, 1 Mg at 2.02 Å
   H: 1 B at 1.22 Å, 1 Mg at 2.02 Å
3) P-3m1, 84.1 Å³ per formula unit, relative energy 25.4 kJ/mol
   Mg: 12 H at 2.01–2.46 Å, 6 B at 2.67 Å
   B: 4 H at 1.21 Å, 3 Mg at 2.67 Å
   H: 1 B at 1.22 Å, 1 Mg at 2.01 Å
   H: 1 B at 1.21 Å, 3 Mg at 2.46 Å
4) P-4n2, 89.6 Å³ per formula unit, relative energy 10.9 kJ/mol
   Mg: 8 H at 2.02–2.09 Å, 4 B at 2.44 Å
   B: 4 H at 1.21 Å, 2 Mg at 2.44 Å
   H: 1 B at 1.21 Å, 1 Mg at 2.09 Å
   H: 1 B at 1.22 Å, 1 Mg at 2.02 Å
5) I4_1/amd, 87.5 Å³ per formula unit, relative energy 7.6 kJ/mol
   Mg: 8 H at 2.03–2.06 Å, 4 B at 2.44 Å
   Mg: 8 H at 2.06 Å, 4 B at 2.44 Å
   B: 4 H at 1.22 Å, 2 Mg at 2.44 Å
   H: 1 B at 1.22 Å, 1 Mg at 2.06 Å
   H: 1 B at 1.22 Å, 1 Mg at 2.03 Å
   H: 1 B at 1.22 Å, 1 Mg at 2.06 Å
6) Fd-3m, 114.0 Å³ per formula unit, relative energy 133.0 kJ/mol
   Mg: 12 H at 2.26 Å, 4 B at 2.31 Å
   Mg: 4 H at 1.76 Å
   B: 4 H at 1.21 Å, 1 Mg at 2.31 Å
   H: 1 B at 1.22 Å, 1 Mg at 1.76 Å
   H: 1 B at 1.21 Å, 1 Mg at 2.26 Å

---

# Relaxed crystal structure (±0.05 eV per atom)

BNH6
Space group P1 (No. 1), 24 atoms in the conventional cell
Cell: a = 4.227 Å, b = 4.429 Å, c = 10.709 Å, α = 80.14 °, β = 84.21 °, γ = 68.60 °
B ×1 at 0.4283 0.4048 0.3466; neighbours 3 H at 1.21 Å, 1 N at 1.59 Å
B ×1 at 0.7491 0.7247 0.6817; neighbours 3 H at 1.21 Å, 1 N at 1.59 Å
B ×1 at 0.0691 0.0267 0.0127; neighbours 3 H at 1.21 Å, 1 N at 1.59 Å
H ×1 at 0.2097 0.0836 0.0944; neighbours 1 B at 1.21 Å
H ×1 at 0.5926 0.3946 0.0694; neighbours 1 N at 1.02 Å
H ×1 at 0.6137 0.4065 0.2523; neighbours 1 B at 1.21 Å
H ×1 at 0.5529 0.4419 0.4377; neighbours 1 B at 1.22 Å
H ×1 at 0.9804 0.7058 0.2384; neighbours 1 N at 1.02 Å
H ×1 at 0.1098 0.9223 0.3153; neighbours 1 N at 1.02 Å
H ×1 at 0.8994 0.6954 0.3914; neighbours 1 N at 1.02 Å
H ×1 at 0.9387 0.7225 0.5885; neighbours 1 B at 1.21 Å
H ×1 at 0.2401 0.0077 0.9140; neighbours 1 B at 1.22 Å
H ×1 at 0.0059 0.7776 0.0467; neighbours 1 B at 1.22 Å
H ×1 at 0.8681 0.7695 0.7728; neighbours 1 B at 1.22 Å
H ×1 at 0.2992 0.0136 0.5724; neighbours 1 N at 1.02 Å
H ×1 at 0.4330 0.2424 0.6414; neighbours 1 N at 1.02 Å
H ×1 at 0.2218 0.0244 0.7242; neighbours 1 N at 1.02 Å
H ×1 at 0.3666 0.1528 0.3682; neighbours 1 B at 1.22 Å
H ×1 at 0.5562 0.2612 0.9414; neighbours 1 N at 1.02 Å
H ×1 at 0.7504 0.5236 0.9335; neighbours 1 N at 1.02 Å
H ×1 at 0.6871 0.4735 0.7049; neighbours 1 B at 1.21 Å
N ×1 at 0.0794 0.7026 0.3216; neighbours 3 H at 1.02 Å, 1 B at 1.59 Å
N ×1 at 0.4012 0.0221 0.6531; neighbours 3 H at 1.02 Å, 1 B at 1.59 Å
N ×1 at 0.7180 0.3232 0.9872; neighbours 3 H at 1.02 Å, 1 B at 1.59 Å
Volume 61.3 Å³ per formula unit, formation energy -2.19 eV per formula unit

---

# Crystal structures of MnB2H8 (±7 kJ/mol)

1) P-4n2, 91.4 Å³ per formula unit, energy above the lowest 6.0 kJ/mol
   Mn: 8 H at 2.05–2.09 Å, 4 B at 2.46 Å
   B: 4 H at 1.22 Å, 2 Mn at 2.46 Å
   H: 1 B at 1.22 Å, 1 Mn at 2.05–2.09 Å
2) P3_112, 111.3 Å³ per formula unit, energy above the lowest 2.6 kJ/mol
   Mn: 8 H at 2.00–2.10 Å, 4 B at 2.40–2.43 Å
   B: 4 H at 1.22 Å, 2 Mn at 2.40–2.43 Å
   H: 1 B at 1.22 Å, 1 Mn at 2.00–2.10 Å
3) I4_1/acd, 88.2 Å³ per formula unit, energy above the lowest 1.7 kJ/mol
   Mn: 8 H at 2.05–2.10 Å, 4 B at 2.46 Å
   B: 4 H at 1.22 Å, 2 Mn at 2.46 Å
   H: 1 B at 1.22 Å, 1 Mn at 2.05–2.10 Å
4) Fddd, 89.4 Å³ per formula unit, energy above the lowest 0.0 kJ/mol
   Mn: 8 H at 2.02–2.12 Å, 4 B at 2.45 Å
   B: 4 H at 1.22 Å, 2 Mn at 2.45 Å
   H: 1 B at 1.22 Å, 1 Mn at 2.02–2.12 Å

---

# Crystal structures of LiBH4 (±0.9 kcal/mol)

a) Pnma, 49.4 Å³ per formula unit, energy above the lowest 0.0 kcal/mol; a = 8.689 Å, b = 4.338 Å, c = 5.242 Å
   Li: 8 H at 1.91–2.23 Å, 4 B at 2.39–2.54 Å
   B: 4 H at 1.21 Å, 4 Li at 2.39–2.54 Å
   H: 1 B at 1.21 Å, 1 to 3 Li at 1.91–2.23 Å
b) Ama2, 49.3 Å³ per formula unit, energy above the lowest 2.9 kcal/mol; a = 6.226 Å, b = 5.637 Å, c = 5.620 Å
   Li: 8 H at 1.96–2.37 Å, 4 B at 2.44–2.61 Å
   B: 4 H at 1.21 Å, 4 Li at 2.44–2.61 Å
   H: 1 B at 1.21 Å, 2 Li at 1.96–2.37 Å
c) P6_3mc, 53.9 Å³ per formula unit, energy above the lowest 5.0 kcal/mol; a = 4.164 Å, c = 7.186 Å
   Li: 7 H at 1.84–2.09 Å, 3 B at 2.47 Å
   B: 4 H at 1.21 Å, 3 Li at 2.47 Å
   H: 1 B at 1.21 Å, 1 to 2 Li at 1.84–2.09 Å
d) Pnma, 49.8 Å³ per formula unit, energy above the lowest 0.1 kcal/mol; a = 6.973 Å, b = 4.347 Å, c = 6.571 Å
   Li: 9 H at 1.95–2.33 Å, 4 B at 2.33–2.49 Å
   B: 4 H at 1.22 Å, 4 Li at 2.33–2.49 Å
   H: 1 B at 1.22 Å, 2 to 3 Li at 1.95–2.33 Å
e) F-43m, 46.0 Å³ per formula unit, energy above the lowest 9.4 kcal/mol; a = 5.688 Å
   Li: 12 H at 2.36 Å
   B: 4 H at 1.21 Å
   H: 1 B at 1.21 Å, 3 Li at 2.36 Å
f) P-1, 49.1 Å³ per formula unit, energy above the lowest 1.3 kcal/mol; a = 4.397 Å, b = 4.624 Å, c = 4.840 Å, α = 93.6 °, β = 90.4 °, γ = 90.1 °
   Li: 8 H at 1.92–2.27 Å, 4 B at 2.38–2.55 Å
   B: 4 H at 1.21–1.23 Å, 4 Li at 2.38–2.55 Å
   H: 1 B at 1.21–1.23 Å, 1 to 3 Li at 1.92–2.27 Å
g) P-1, 48.2 Å³ per formula unit, energy above the lowest 1.8 kcal/mol; a = 4.301 Å, b = 7.041 Å, c = 7.353 Å, α = 63.4 °, β = 86.2 °, γ = 75.6 °
   Li: 7 to 9 H at 1.92–2.35 Å, 3 to 4 B at 2.29–2.61 Å
   B: 4 H at 1.21 Å, 3 to 4 Li at 2.29–2.61 Å
   H: 1 B at 1.21 Å, 1 to 3 Li at 1.92–2.35 Å